Crystal structure (calculated, ±0.03 eV/atom)

### Li3Mn2P2O8F2
Space group Pc (No. 7), 68 atoms in the conventional cell
Cell: a = 12.913 Å, b = 4.992 Å, c = 12.992 Å, β = 119.50 °
Li ×2; neighbours 2 F at 1.98 Å, 4 O at 2.11–2.26 Å
Li ×2; neighbours 1 F at 1.84 Å, 3 O at 1.91–2.04 Å
Li ×2; neighbours 4 O at 1.91–2.40 Å, 1 F at 2.06 Å
Li ×2; neighbours 1 F at 1.90 Å, 3 O at 1.97–2.06 Å
Li ×2; neighbours 2 F at 1.96 Å, 4 O at 2.04–2.36 Å
Li ×2; neighbours 3 O at 1.91–2.01 Å, 1 F at 1.96 Å
Mn ×2; neighbours 2 F at 1.89–2.17 Å, 4 O at 1.90–2.11 Å
Mn ×2; neighbours 4 O at 2.05–2.24 Å, 2 F at 2.08–2.51 Å
Mn ×2; neighbours 2 F at 1.86–2.18 Å, 4 O at 1.88–2.13 Å
Mn ×2; neighbours 4 O at 2.07–2.21 Å, 2 F at 2.18–2.36 Å
P ×2; neighbours 4 O at 1.52–1.55 Å
P ×2; neighbours 4 O at 1.51–1.55 Å
P ×2; neighbours 4 O at 1.52–1.55 Å
P ×2; neighbours 4 O at 1.51–1.55 Å
O ×2; neighbours 1 P at 1.55 Å, 1 Mn at 1.90 Å, 1 Li at 2.13 Å
O ×2; neighbours 1 P at 1.55 Å, 1 Mn at 1.92 Å, 1 Li at 2.11 Å
O ×2; neighbours 1 P at 1.53 Å, 2 Li at 1.91–2.19 Å, 1 Mn at 2.19 Å
O ×2; neighbours 1 P at 1.54 Å, 1 Li at 1.94 Å, 1 Mn at 2.11 Å
O ×2; neighbours 1 P at 1.55 Å, 2 Li at 2.10–2.26 Å, 1 Mn at 2.17 Å
O ×2; neighbours 1 P at 1.51 Å, 1 Li at 2.06 Å, 1 Mn at 2.07 Å
O ×2; neighbours 1 P at 1.52 Å, 1 Li at 1.91 Å, 1 Mn at 2.05 Å
O ×2; neighbours 1 P at 1.54 Å, 1 Mn at 1.91 Å, 1 Li at 2.08 Å
O ×2; neighbours 1 P at 1.53 Å, 2 Li at 1.97–2.04 Å, 1 Mn at 2.24 Å
O ×2; neighbours 1 P at 1.54 Å, 1 Mn at 1.94 Å, 1 Li at 2.28 Å
O ×2; neighbours 1 P at 1.55 Å, 1 Mn at 1.88 Å, 2 Li at 2.22–2.40 Å
O ×2; neighbours 1 P at 1.54 Å, 1 Li at 2.01 Å, 1 Mn at 2.13 Å
O ×2; neighbours 1 P at 1.55 Å, 2 Li at 1.99–2.36 Å, 1 Mn at 2.21 Å
O ×2; neighbours 1 P at 1.55 Å, 1 Mn at 1.91 Å, 1 Li at 2.01 Å
O ×2; neighbours 1 P at 1.52 Å, 1 Li at 1.91 Å, 1 Mn at 2.07 Å
O ×2; neighbours 1 P at 1.51 Å, 1 Li at 2.04 Å, 1 Mn at 2.13 Å
F ×2; neighbours 2 Li at 1.84–1.98 Å, 2 Mn at 2.17 Å
F ×2; neighbours 2 Li at 1.90–1.97 Å, 2 Mn at 2.08–2.18 Å
F ×2; neighbours 2 Mn at 1.86–2.51 Å, 2 Li at 1.96–2.06 Å
F ×2; neighbours 2 Mn at 1.89–2.36 Å, 2 Li at 1.96–1.99 Å
Volume 182.2 Å³ per formula unit, formation energy -2.627 eV/atom